Relaxed crystal structures (calculated, from a machine-learned potential, ±5 kJ/mol per atom)

LiHoSn
Space group P6_3mc (No. 186), 24 atoms in the conventional cell
Cell: a = 9.226 Å, c = 7.256 Å
Li ×6 at 0.3333 0.1667 0.7864; neighbours 4 Sn at 2.67–3.22 Å, 6 Ho at 3.08–3.38 Å
Li ×2 at 0.6667 0.3333 0.1791; neighbours 4 Sn at 2.69–3.04 Å, 6 Ho at 3.14–3.38 Å
Ho ×6 at 0.0223 0.5111 0.9942; neighbours 6 Li at 3.14–3.38 Å, 6 Sn at 3.15–3.31 Å, 6 Ho at 3.65–4.62 Å
Ho ×2 at 0.0000 0.0000 0.9987; neighbours 6 Li at 3.08–3.38 Å, 6 Sn at 3.15–3.30 Å, 8 Ho at 3.63–4.62 Å
Sn ×6 at 0.3333 0.1666 0.2304; neighbours 4 Li at 2.69–3.22 Å, 6 Ho at 3.15–3.30 Å
Sn ×2 at 0.6667 0.3333 0.7606; neighbours 4 Li at 2.67–3.04 Å, 6 Ho at 3.15–3.31 Å
Volume 66.9 Å³ per formula unit, formation energy -218 kJ/mol

LiHo2Tc
Space group Fm-3m (No. 225), 16 atoms in the conventional cell
Cell: a = 6.904 Å
Li ×4 at 0.0000 0.0000 0.5000; neighbours 8 Ho at 2.99 Å
Ho ×8 at 0.7500 0.2500 0.7500; neighbours 4 Li at 2.99 Å, 4 Tc at 2.99 Å, 6 Ho at 3.45 Å
Tc ×4 at 0.5000 0.5000 0.0000; neighbours 8 Ho at 2.99 Å
Volume 82.3 Å³ per formula unit, formation energy -1 kJ/mol

LiHoTl2
Space group Fm-3m (No. 225), 16 atoms in the conventional cell
Cell: a = 7.206 Å
Li ×4 at 0.5000 0.0000 0.5000; neighbours 8 Tl at 3.12 Å, 6 Ho at 3.60 Å
Ho ×4 at 0.5000 0.0000 0.0000; neighbours 8 Tl at 3.12 Å, 6 Li at 3.60 Å
Tl ×8 at 0.2500 0.7500 0.7500; neighbours 4 Li at 3.12 Å, 4 Ho at 3.12 Å, 6 Tl at 3.60 Å
Volume 93.6 Å³ per formula unit, formation energy -155 kJ/mol

---

Relaxed crystal structure

MgHo
Space group Pm-3m (No. 221), 2 atoms in the conventional cell
Cell: a = 3.749 Å
Ho ×1 at 0.0000 0.0000 0.0000
Mg ×1 at 0.5000 0.5000 0.5000
Volume 52.7 Å³ per formula unit, formation energy -20 kJ/mol
Same arrangement of atoms: GdAu, CaTl, DyAu, LaHg